# Ca2CrSbO6 polymorphs (computed, ±6 kJ/mol)

a) P2_1/m, 113.7 Å³ per formula unit, relative energy 29.2 kJ/mol; a = 5.368 Å, b = 7.696 Å, c = 5.505 Å, β = 90.0 °
   Ca (0.015, 0.750, 0.938): 9 O at 2.32–3.14 Å
   Ca (0.494, 0.750, 0.460): 9 O at 2.30–3.11 Å
   Cr (0.000, 0.000, 0.500): 6 O at 1.98–2.02 Å
   Sb (0.500, 0.500, 0.000): 6 O at 1.95–1.99 Å
   O (0.407, 0.250, 0.973): 2 Sb at 1.99 Å, 3 Ca at 2.32–3.14 Å
   O (0.918, 0.750, 0.524): 2 Cr at 1.98 Å, 3 Ca at 2.30–3.11 Å
   O (0.793, 0.454, 0.800): 1 Sb at 1.95 Å, 1 Cr at 2.02 Å, 3 Ca at 2.37–2.68 Å
   O (0.698, 0.046, 0.291): 1 Sb at 1.95 Å, 1 Cr at 2.02 Å, 3 Ca at 2.33–2.69 Å
b) P2_1/c, 113.2 Å³ per formula unit, relative energy 0.0 kJ/mol; a = 5.383 Å, b = 5.493 Å, c = 9.346 Å, β = 125.0 °
   Ca (0.762, 0.452, 0.251): 9 O at 2.32–3.13 Å
   Cr (0.000, 0.500, 0.000): 6 O at 1.99 Å
   Sb (0.500, 0.500, 0.500): 6 O at 1.97 Å
   O (0.662, 0.025, 0.249): 1 Sb at 1.97 Å, 1 Cr at 1.99 Å, 3 Ca at 2.32–3.13 Å
   O (0.839, 0.204, 0.045): 1 Sb at 1.97 Å, 1 Cr at 1.99 Å, 3 Ca at 2.34–2.67 Å
   O (0.252, 0.292, 0.954): 1 Sb at 1.97 Å, 1 Cr at 2.00 Å, 3 Ca at 2.34–2.70 Å

# Ca2CrTaO6 polymorphs (±7 meV/atom)

1) P2_1/m, 114.4 Å³ per formula unit, relative energy 29 meV/atom; a = 5.381 Å, b = 7.718 Å, c = 5.510 Å, β = 90.1 °
   Ca (0.993, 0.250, 0.463): 10 O at 2.30–3.13 Å
   Ca (0.511, 0.250, 0.940): 9 O at 2.33–3.13 Å
   Ta (0.000, 0.000, 0.000): 6 O at 1.96–1.99 Å
   Cr (0.500, 0.000, 0.500): 6 O at 1.99–2.01 Å
   O (0.913, 0.750, 0.975): 2 Ta at 1.99 Å, 4 Ca at 2.33–3.13 Å
   O (0.415, 0.250, 0.526): 2 Cr at 1.99 Å, 3 Ca at 2.30–3.13 Å
   O (0.202, 0.544, 0.290): 1 Ta at 1.96 Å, 1 Cr at 2.00 Å, 3 Ca at 2.34–2.71 Å
   O (0.708, 0.457, 0.204): 1 Ta at 1.96 Å, 1 Cr at 2.01 Å, 3 Ca at 2.41–2.67 Å
2) P2_1/c, 113.8 Å³ per formula unit, relative energy 0 meV/atom; a = 5.392 Å, b = 5.498 Å, c = 9.365 Å, β = 124.9 °
   Ca (0.261, 0.455, 0.251): 9 O at 2.33–3.11 Å
   Ta (0.000, 0.000, 0.000): 6 O at 1.97 Å
   Cr (0.500, 0.000, 0.500): 6 O at 1.98 Å
   O (0.167, 0.023, 0.250): 1 Ta at 1.97 Å, 1 Cr at 1.98 Å, 3 Ca at 2.33–3.11 Å
   O (0.250, 0.709, 0.044): 1 Ta at 1.98 Å, 1 Cr at 1.99 Å, 3 Ca at 2.36–2.71 Å
   O (0.336, 0.207, 0.042): 1 Ta at 1.98 Å, 1 Cr at 1.98 Å, 3 Ca at 2.36–2.67 Å

# Ca2Cu2H4Si3O12 polymorphs (±4 kcal/mol)

a) P2_1/m, 264.8 Å³ per formula unit, relative energy 0.0 kcal/mol; a = 5.219 Å, b = 13.670 Å, c = 7.439 Å, β = 93.8 °
   Ca: 7 O at 2.31–2.58 Å
   Cu: 5 O at 1.92–2.47 Å
   Si: 4 O at 1.59–1.67 Å
   H: 1 O at 0.96–0.98 Å
   O: 0 to 2 Si at 1.59–1.67 Å, 0 to 2 Cu at 1.92–2.47 Å, 0 to 2 Ca at 2.31–2.58 Å, 0 to 1 H at 0.96–0.98 Å
b) P2_1/m, 263.8 Å³ per formula unit, relative energy 1.0 kcal/mol; a = 5.204 Å, b = 13.693 Å, c = 7.424 Å, β = 94.1 °
   Ca: 7 O at 2.28–2.80 Å
   Cu: 4 to 5 O at 1.91–2.24 Å
   Si: 4 O at 1.58–1.68 Å
   H: 1 O at 0.98 Å
   O: 0 to 2 Si at 1.58–1.68 Å, 0 to 2 Ca at 2.28–2.80 Å, 0 to 2 Cu at 1.91–2.24 Å, 0 to 1 H at 0.98 Å

# Ca2CuIrO6 polymorphs (±6 kJ/mol)

A) C2, 129.7 Å³ per formula unit, energy above the lowest 134.7 kJ/mol; a = 8.800 Å, b = 9.191 Å, c = 6.422 Å, β = 93.1 °
   Ca: 8 O at 2.31–2.70 Å
   Cu: 4 O at 1.86–1.97 Å
   Ir: 6 O at 1.90–2.00 Å
   O: 0 to 1 Cu at 1.86–1.97 Å, 1 Ir at 1.90–2.00 Å, 2 to 3 Ca at 2.31–2.70 Å

B) P-1, 114.1 Å³ per formula unit, energy above the lowest 0.0 kJ/mol; a = 5.441 Å, b = 5.689 Å, c = 7.404 Å, α = 90.2 °, β = 90.2 °, γ = 95.4 °
   Ca: 8 O at 2.30–2.69 Å
   Cu: 6 O at 1.93–2.36 Å
   Ir: 6 O at 1.91–1.94 Å
   O: 1 Ir at 1.91–1.94 Å, 1 Cu at 1.93–2.36 Å, 2 to 3 Ca at 2.30–2.69 Å